Relaxed crystal structure (computed, from a machine-learned potential, ±0.03 eV/atom)

CsRb2InCl6
Space group Fm-3m (No. 225), 40 atoms in the conventional cell
Cell: a = 11.281 Å
Cs ×4; neighbours 6 Cl at 3.15 Å
Rb ×8; neighbours 12 Cl at 4.00 Å
In ×4; neighbours 6 Cl at 2.49 Å
Cl ×24; neighbours 1 In at 2.49 Å, 1 Cs at 3.15 Å, 4 Rb at 4.00 Å
Volume 358.9 Å³ per formula unit, formation energy -1.875 eV/atom